Crystal structure (computed, ±1.2 kcal/mol per atom)

### CH6BF4N3
Space group R3m (No. 160), 45 atoms in the conventional cell
Cell: a = 7.363 Å, c = 8.584 Å
B ×3 at 0.0000 0.0000 0.5790; neighbours 4 F at 1.38–1.40 Å
H ×18 at 0.6939 0.0712 0.3267; neighbours 1 N at 1.01 Å
C ×3 at 0.0000 0.0000 0.9904; neighbours 3 N at 1.33 Å
N ×9 at 0.7708 0.5416 0.3233; neighbours 2 H at 1.01 Å, 1 C at 1.33 Å
F ×9 at 0.8969 0.7938 0.6358; neighbours 1 B at 1.40 Å
F ×3 at 0.0000 0.0000 0.4182; neighbours 1 B at 1.38 Å
Volume 134.3 Å³ per formula unit, formation energy −448 kcal/mol